Relaxed crystal structures (computed, ±0.03 eV per atom)

Mg3WO4
Space group Pm-3m (No. 221), 8 atoms in the conventional cell
Cell: a = 4.287 Å
Mg ×3 at 0.5000 0.0000 0.0000; neighbours 6 O at 2.14 Å
W ×1 at 0.5000 0.5000 0.5000; neighbours 6 O at 2.14 Å
O ×3 at 0.0000 0.5000 0.5000; neighbours 2 W at 2.14 Å, 4 Mg at 2.14 Å
O ×1 at 0.0000 0.0000 0.0000; neighbours 6 Mg at 2.14 Å
Volume 78.8 Å³ per formula unit, formation energy -16.96 eV per formula unit
Same arrangement of atoms: Zr4BN3, Mg3CuO4, Ba3SrO4, Mg3CrO4

Mg2W3O8
Space group Cm (No. 8), 26 atoms in the conventional cell
Cell: a = 10.138 Å, b = 5.746 Å, c = 4.977 Å, β = 97.91 °
Mg ×2 at 0.2812 0.0000 0.3924; neighbours 5 O at 1.94–2.10 Å
Mg ×2 at 0.2036 0.5000 0.5577; neighbours 5 O at 1.97–2.14 Å
W ×2 at 0.0020 0.0000 0.5515; neighbours 6 O at 2.01–2.11 Å, 2 W at 2.51 Å
W ×4 at 0.0010 0.7694 0.9807; neighbours 6 O at 1.99–2.08 Å, 2 W at 2.51–2.65 Å
O ×2 at 0.1038 0.5000 0.8698; neighbours 1 Mg at 1.97 Å, 2 W at 1.99 Å
O ×2 at 0.4046 0.0000 0.1266; neighbours 1 Mg at 1.94 Å, 2 W at 2.02 Å
O ×2 at 0.1439 0.0000 0.8787; neighbours 3 W at 2.02–2.08 Å
O ×2 at 0.3904 0.5000 0.1602; neighbours 3 W at 2.02–2.11 Å
O ×4 at 0.3681 0.7357 0.6426; neighbours 2 W at 2.01 Å, 2 Mg at 2.08–2.14 Å
O ×4 at 0.1162 0.2254 0.3583; neighbours 2 Mg at 2.00–2.10 Å, 2 W at 2.06 Å
Volume 143.6 Å³ per formula unit, formation energy -30.50 eV per formula unit

MgW2O4
Space group P1 (No. 1), 42 atoms in the conventional cell
Cell: a = 5.772 Å, b = 5.908 Å, c = 15.540 Å, α = 86.72 °, β = 89.70 °, γ = 61.03 °
Mg ×1 at 0.3458 0.8133 0.9525; neighbours 4 O at 1.95–2.04 Å
Mg ×1 at 0.0069 0.4802 0.6193; neighbours 4 O at 1.94–2.00 Å
Mg ×1 at 0.6869 0.1152 0.6598; neighbours 6 O at 2.02–2.15 Å
Mg ×1 at 0.6223 0.2580 0.2735; neighbours 4 O at 1.87–1.90 Å
Mg ×1 at 0.0421 0.4163 0.0089; neighbours 6 O at 1.96–2.19 Å
Mg ×1 at 0.9709 0.5566 0.3611; neighbours 4 O at 1.88–1.91 Å
W ×1 at 0.3523 0.3469 0.8350; neighbours 6 O at 2.05–2.19 Å, 3 W at 2.59–2.75 Å
W ×1 at 0.8884 0.7510 0.8422; neighbours 6 O at 2.08–2.30 Å, 2 W at 2.59–2.62 Å
W ×1 at 0.9733 0.0169 0.4839; neighbours 6 O at 2.08–2.12 Å, 3 W at 2.59–2.77 Å
W ×1 at 0.8028 0.3554 0.8351; neighbours 6 O at 2.05–2.19 Å, 3 W at 2.62–2.81 Å
W ×1 at 0.5280 0.4401 0.4923; neighbours 6 O at 2.02–2.16 Å, 2 W at 2.58 Å
W ×1 at 0.2997 0.8983 0.3429; neighbours 6 O at 2.08–2.15 Å, 3 W at 2.77 Å
W ×1 at 0.3460 0.7850 0.7621; neighbours 3 O at 1.93–1.97 Å, 2 W at 2.75–2.81 Å
W ×1 at 0.6444 0.7548 0.1614; neighbours 6 O at 2.07–2.16 Å, 3 W at 2.62–2.76 Å
W ×1 at 0.5048 0.0169 0.4839; neighbours 6 O at 2.08–2.12 Å, 3 W at 2.58–2.78 Å
W ×1 at 0.1738 0.1533 0.1801; neighbours 6 O at 2.08–2.17 Å, 3 W at 2.62–2.78 Å
W ×1 at 0.1016 0.7545 0.1613; neighbours 6 O at 2.07–2.16 Å, 3 W at 2.62–2.77 Å
W ×1 at 0.6846 0.1329 0.0605; neighbours 4 O at 1.92–2.18 Å, 2 W at 2.76 Å
O ×1 at 0.7231 0.5997 0.9325; neighbours 2 Mg at 1.95–1.98 Å, 2 W at 2.05–2.08 Å
O ×1 at 0.0186 0.4742 0.7480; neighbours 1 Mg at 2.00 Å, 3 W at 2.11–2.15 Å
O ×1 at 0.1617 0.1767 0.9078; neighbours 2 Mg at 1.96–2.06 Å, 2 W at 2.11 Å
O ×1 at 0.1977 0.5853 0.9347; neighbours 2 Mg at 1.95–1.96 Å, 2 W at 2.05–2.09 Å
O ×1 at 0.3639 0.2898 0.5771; neighbours 2 Mg at 1.94–2.05 Å, 2 W at 2.02–2.08 Å
O ×1 at 0.5215 0.9986 0.7660; neighbours 3 W at 1.97–2.20 Å, 1 Mg at 2.15 Å
O ×1 at 0.6517 0.1950 0.3953; neighbours 1 Mg at 1.90 Å, 3 W at 2.03–2.10 Å
O ×1 at 0.5391 0.4314 0.7297; neighbours 3 W at 1.93–2.12 Å, 1 Mg at 2.02 Å
O ×1 at 0.6980 0.1135 0.9209; neighbours 4 W at 2.18–2.30 Å
O ×1 at 0.8270 0.8368 0.5732; neighbours 2 Mg at 1.94–2.03 Å, 2 W at 2.11 Å
O ×1 at 0.8394 0.2911 0.5764; neighbours 2 Mg at 1.94–2.06 Å, 2 W at 2.02–2.08 Å
O ×1 at 0.9641 0.0118 0.7598; neighbours 3 W at 1.95–2.19 Å, 1 Mg at 2.08 Å
O ×1 at 0.9770 0.0099 0.2595; neighbours 1 Mg at 1.87 Å, 3 W at 2.08 Å
O ×1 at 0.1780 0.6733 0.4170; neighbours 1 Mg at 1.88 Å, 3 W at 2.08–2.12 Å
O ×1 at 0.1382 0.2216 0.4190; neighbours 1 Mg at 1.90 Å, 3 W at 2.09–2.11 Å
O ×1 at 0.3052 0.8938 0.0791; neighbours 1 Mg at 2.04 Å, 3 W at 2.12 Å
O ×1 at 0.3399 0.8131 0.5484; neighbours 3 W at 2.08–2.16 Å
O ×1 at 0.4408 0.6161 0.2469; neighbours 1 Mg at 1.87 Å, 3 W at 2.15 Å
O ×1 at 0.5106 0.0126 0.2589; neighbours 1 Mg at 1.87 Å, 3 W at 2.08 Å
O ×1 at 0.6448 0.6747 0.4162; neighbours 1 Mg at 1.88 Å, 3 W at 2.08–2.12 Å
O ×1 at 0.8001 0.3783 0.1096; neighbours 3 W at 2.05–2.17 Å, 1 Mg at 2.17 Å
O ×1 at 0.8715 0.7620 0.0587; neighbours 3 W at 1.92–2.07 Å, 1 Mg at 1.99 Å
O ×1 at 0.9897 0.5171 0.2399; neighbours 1 Mg at 1.91 Å, 3 W at 2.13–2.15 Å
O ×1 at 0.3240 0.3781 0.1097; neighbours 3 W at 2.05–2.16 Å, 1 Mg at 2.19 Å
Volume 77.1 Å³ per formula unit, formation energy -13.41 eV per formula unit

### Mg2W2O5
Space group P2_1/c (No. 14), 18 atoms in the conventional cell
Cell: a = 2.962 Å, b = 5.002 Å, c = 13.892 Å, β = 97.19 °
Mg ×4 at 0.9524 0.3148 0.2849; neighbours 5 O at 1.91–2.27 Å
W ×4 at 0.4225 0.3266 0.0667; neighbours 4 O at 1.91–2.11 Å, 1 W at 2.62 Å
O ×2 at 0.5000 0.0000 0.0000; neighbours 2 W at 1.91 Å
O ×4 at 0.4880 0.4256 0.8227; neighbours 3 Mg at 1.95–2.27 Å, 1 W at 1.97 Å
O ×4 at 0.9602 0.3452 0.6524; neighbours 2 Mg at 1.91–2.01 Å, 2 W at 2.05–2.11 Å
Volume 102.1 Å³ per formula unit, formation energy −18.43 eV per formula unit

### MgW2O7
Space group P2_1 (No. 4), 20 atoms in the conventional cell
Cell: a = 6.808 Å, b = 6.510 Å, c = 7.267 Å, β = 102.18 °
Mg ×2 at 0.0327 0.0997 0.6014; neighbours 5 O at 1.98–2.25 Å
W ×2 at 0.9063 0.1085 0.1539; neighbours 4 O at 1.73–1.87 Å
W ×2 at 0.4431 0.7015 0.2671; neighbours 4 O at 1.71–1.91 Å
O ×2 at 0.5187 0.4613 0.7089; neighbours 1 W at 1.71 Å
O ×2 at 0.0157 0.7916 0.6617; neighbours 1 W at 1.79 Å, 2 Mg at 2.06–2.25 Å
O ×2 at 0.3297 0.0692 0.6452; neighbours 1 W at 1.77 Å, 1 Mg at 1.99 Å
O ×2 at 0.0846 0.3810 0.7180; neighbours 1 W at 1.74 Å, 1 Mg at 2.02 Å
O ×2 at 0.7464 0.1271 0.6158; neighbours 1 W at 1.76 Å, 1 Mg at 1.98 Å
O ×2 at 0.6558 0.1501 0.9943; neighbours 2 W at 1.87–1.91 Å
O ×2 at 0.0792 0.0853 0.0120; neighbours 1 W at 1.73 Å
Volume 157.4 Å³ per formula unit, formation energy −22.67 eV per formula unit

### MgWO5
Space group P-1 (No. 2), 14 atoms in the conventional cell
Cell: a = 5.541 Å, b = 5.844 Å, c = 6.762 Å, α = 100.92 °, β = 94.69 °, γ = 106.31 °
Mg ×2 at 0.1114 0.2183 0.6890; neighbours 6 O at 1.99–2.38 Å
W ×2 at 0.2753 0.3676 0.2480; neighbours 4 O at 1.76–1.81 Å
O ×2 at 0.1630 0.6241 0.2904; neighbours 1 W at 1.76 Å, 1 Mg at 1.99 Å
O ×2 at 0.1119 0.1372 0.3774; neighbours 1 W at 1.81 Å, 2 Mg at 2.04–2.07 Å
O ×2 at 0.2094 0.2399 0.9851; neighbours 1 W at 1.76 Å, 1 Mg at 2.00 Å
O ×2 at 0.4391 0.0353 0.7372; neighbours 1 Mg at 2.38 Å
O ×2 at 0.6106 0.4715 0.3169; neighbours 1 W at 1.78 Å, 1 Mg at 2.03 Å
Volume 102.1 Å³ per formula unit, formation energy −12.87 eV per formula unit

### MgW2O4
Space group Cm (No. 8), 28 atoms in the conventional cell
Cell: a = 8.522 Å, b = 7.203 Å, c = 5.629 Å, β = 110.49 °
Mg ×4 at 0.2548 0.7797 0.4014; neighbours 6 O at 2.02–2.50 Å
W ×2 at 0.0154 0.5000 0.7289; neighbours 4 O at 1.90–2.10 Å, 1 W at 2.35 Å
W ×2 at 0.4958 0.0000 0.3026; neighbours 4 O at 2.02–2.13 Å, 1 W at 2.35 Å
W ×2 at 0.4890 0.5000 0.9817; neighbours 6 O at 1.89–2.19 Å, 1 W at 2.46 Å
W ×2 at 0.0068 0.0000 0.5546; neighbours 6 O at 1.99–2.14 Å, 1 W at 2.46 Å
O ×2 at 0.2427 0.0000 0.1532; neighbours 2 W at 2.02 Å, 2 Mg at 2.09 Å
O ×4 at 0.5008 0.2951 0.2751; neighbours 2 Mg at 2.03–2.50 Å, 3 W at 2.13–2.19 Å
O ×2 at 0.2541 0.0000 0.6405; neighbours 2 W at 1.99–2.10 Å, 2 Mg at 2.08 Å
O ×4 at 0.4911 0.2768 0.7590; neighbours 3 W at 2.01–2.04 Å, 1 Mg at 2.33 Å
O ×2 at 0.2508 0.5000 0.3844; neighbours 2 Mg at 2.02 Å, 2 W at 2.05 Å
O ×2 at 0.2524 0.5000 0.8827; neighbours 2 W at 1.89 Å
Volume 80.9 Å³ per formula unit, formation energy −12.48 eV per formula unit

### MgW2O4
Space group Cm (No. 8), 28 atoms in the conventional cell
Cell: a = 10.419 Å, b = 6.445 Å, c = 5.777 Å, β = 123.00 °
Mg ×4 at 0.7459 0.2572 0.4950; neighbours 6 O at 2.06–2.19 Å
W ×2 at 0.9326 0.5000 0.1101; neighbours 4 O at 1.94–2.64 Å, 1 W at 2.33 Å
W ×2 at 0.5872 0.0000 0.9344; neighbours 4 O at 1.89–2.62 Å, 1 W at 2.33 Å
W ×2 at 0.5063 0.5000 0.5374; neighbours 6 O at 2.01–2.10 Å, 1 W at 2.50 Å
W ×2 at 0.9958 0.0000 0.9595; neighbours 6 O at 2.06–2.20 Å, 1 W at 2.50 Å
O ×2 at 0.7752 0.0000 0.2803; neighbours 2 W at 1.89–2.03 Å, 2 Mg at 2.19 Å
O ×4 at 0.4857 0.7513 0.7208; neighbours 3 W at 1.95–2.09 Å, 1 Mg at 2.10 Å
O ×2 at 0.7580 0.0000 0.7285; neighbours 2 W at 2.08–2.62 Å, 2 Mg at 2.10 Å
O ×4 at 0.5044 0.7160 0.2624; neighbours 3 W at 1.99–2.20 Å, 1 Mg at 2.12 Å
O ×2 at 0.7286 0.5000 0.2466; neighbours 2 W at 2.06–2.64 Å, 2 Mg at 2.06 Å
O ×2 at 0.7440 0.5000 0.7464; neighbours 2 W at 1.94–2.08 Å, 2 Mg at 2.14 Å
Volume 81.3 Å³ per formula unit, formation energy −12.08 eV per formula unit

### MgW2O4
Space group Cmcm (No. 63), 28 atoms in the conventional cell
Cell: a = 2.691 Å, b = 10.881 Å, c = 9.331 Å
Mg ×4 at 0.5000 0.1306 0.7500; neighbours 6 O at 1.97–2.11 Å
W ×8 at 0.5000 0.3690 0.9021; neighbours 6 O at 2.00–2.16 Å, 3 W at 2.69–2.84 Å
O ×8 at 0.0000 0.2170 0.6083; neighbours 2 Mg at 2.11 Å, 3 W at 2.13 Å
O ×4 at 0.0000 0.5000 0.5000; neighbours 4 W at 2.16 Å
O ×4 at 0.0000 0.0018 0.2500; neighbours 2 Mg at 1.97 Å, 2 W at 2.00 Å
Volume 68.3 Å³ per formula unit, formation energy −13.36 eV per formula unit